Crystal structures (calculated, ±0.7 kcal/mol per atom)

### BaMgEuFe2O5
Space group P1 (No. 1), 10 atoms in the conventional cell
Cell: a = 5.780 Å, b = 5.827 Å, c = 6.297 Å, α = 66.66 °, β = 66.31 °, γ = 64.03 °
Ba ×1 at 0.3035 0.4810 0.8842
Eu ×1 at 0.8947 0.8662 0.3441
Mg ×1 at 0.2220 0.1056 0.4617
Fe ×1 at 0.5912 0.5176 0.2818
Fe ×1 at 0.6407 0.8945 0.8714
O ×1 at 0.4777 0.8917 0.6762
O ×1 at 0.2788 0.4545 0.3493
O ×1 at 0.9825 0.8930 0.6883
O ×1 at 0.9419 0.2950 0.2423
O ×1 at 0.5171 0.9009 0.2007
Volume 168.2 Å³ per formula unit, formation energy -519 kcal/mol

### NaBaEuFeO6
Space group F-43m (No. 216), 40 atoms in the conventional cell
Cell: a = 8.155 Å
Ba ×4 at 0.5000 0.5000 0.5000
Na ×4 at 0.0000 0.0000 0.0000
Eu ×4 at 0.2500 0.2500 0.2500
Fe ×4 at 0.7500 0.2500 0.2500
O ×24 at 0.7500 0.2500 0.0238
Volume 135.6 Å³ per formula unit, formation energy -475 kcal/mol
Same arrangement of atoms: BaSrCoWO6, NaBaLaWO6, KCaBiWO6, SrCaZnWO6

---

Crystal structure

### BaEuFe2O5
Space group P4/mmm (No. 123), 9 atoms in the conventional cell
Cell: a = 3.934 Å, c = 7.476 Å
Ba ×1 at 0.5000 0.5000 0.0000
Eu ×1 at 0.5000 0.5000 0.5000
Fe ×2 at 0.0000 0.0000 0.2619
O ×4 at 0.0000 0.5000 0.6939
O ×1 at 0.0000 0.0000 0.0000
Volume 115.7 Å³ per formula unit, formation energy −517 kcal/mol
Same arrangement of atoms: BaTbMn2O5